# Reactions of solids, 0 K (calculated, from a machine-learned potential)

2 Cs2O + HfBr4 → 4 CsBr + HfO2   -13.84 ± 0.18 eV
MgS + CdBr2 → MgBr2 + CdS   -0.25 ± 0.11 eV
Al2Se3 + La2S3 → Al2S3 + La2Se3   -0.41 ± 0.3 eV
3 MgI2 + Cd3N2 → Mg3N2 + 3 CdI2   -1.87 ± 0.5 eV
3 K2Te + 2 AlI3 → 6 KI + Al2Te3   -6.32 ± 0.5 eV
Y2S3 + 2 GdBr3 → 2 YBr3 + Gd2S3   -0.27 ± 0.3 eV
2 Cd3N2 + 3 HfBr4 → 6 CdBr2 + Hf3N4   -14.03 ± 0.9 eV
3 BaTe + 2 AlI3 → 3 BaI2 + Al2Te3   -2.91 ± 0.4 eV

---

3 Cs2O + 2 LuF3 ⟶ 6 CsF + Lu2O3   -8.97 ± 0.3 eV
CaI2 + BaO ⟶ CaO + BaI2   -1.61 ± 0.08 eV
6 ZnBr2 + Hf3N4 ⟶ 2 Zn3N2 + 3 HfBr4   9.75 ± 0.9 eV
2 K2O + HfS2 ⟶ 2 K2S + HfO2   -6.56 ± 0.2 eV